Solid-state reactions, energies at 0 K (calculated, from a machine-learned potential)

PCl5 + MoCl4 ⟶ MoPCl9   -0.53 ± 0.08 eV
2 PbBr2 + RbBr ⟶ RbPb2Br5   -0.24 ± 0.06 eV
CdCl2 + 2 GaCl3 ⟶ CdGa2Cl8   -0.28 ± 0.08 eV
Bi2O3 + 2 Li2O ⟶ Li4Bi2O5   -0.32 ± 0.18 eV


Bi2S3 + 2 La2S3 ⟶ La4Bi2S9   21 ± 30 kJ/mol
V2O5 + 3 N2O5 ⟶ 2 VN3O10   -101 ± 90 kJ/mol
2 P3N5 + Sr3N2 ⟶ 3 SrP2N4   -1205 ± 70 kJ/mol
3 SiS2 + 2 Tb2S3 ⟶ Tb4Si3S12   -28 ± 40 kJ/mol
3 BaO + 2 Yb2O3 ⟶ Ba3Yb4O9   -42 ± 30 kJ/mol
CeO2 + 2 TiO2 ⟶ CeTi2O6   11 ± 14 kJ/mol
Fe2O3 + Tl2O ⟶ 2 TlFeO2   4 ± 13 kJ/mol
3 TiO2 + 2 SnO2 ⟶ Ti3Sn2O10   44 ± 20 kJ/mol


Ta3N5 + 4 Li3N = 3 Li4TaN3   -739 ± 80 kJ/mol
Li2Se + Dy2Se3 = 2 LiDySe2   -40 ± 20 kJ/mol
3 P2O5 + Cr2O3 = 2 CrP3O9   -451 ± 40 kJ/mol
XeF4 + RuF3 = XeRuF7   -187 ± 6 kJ/mol


4 Li2O + PtO2 → Li8PtO6
Formation energies (eV): Li2O −6.229; PtO2 −1.716; Li8PtO6 −27.829.
ΔE = 1×(−27.829) − 4×(−6.229) − 1×(−1.716) ≈ −1.20 ± 0.2 eV

3 NiSe + Rb2Se → Rb2Ni3Se4
Formation energies (eV): NiSe −0.8121; Rb2Se −3.7480; Rb2Ni3Se4 −7.0987.
ΔE = 1×(−7.0987) − 3×(−0.8121) − 1×(−3.7480) ≈ −0.91 ± 0.3 eV

2 Na2O + PtO2 → Na4PtO4
Formation energies (eV): Na2O −4.291; PtO2 −1.716; Na4PtO4 −11.614.
ΔE = 1×(−11.614) − 2×(−4.291) − 1×(−1.716) ≈ −1.32 ± 0.15 eV

MoO3 + Ho2O3 → Ho2MoO6
Formation energies (eV): MoO3 −7.80; Ho2O3 −19.57; Ho2MoO6 −28.66.
ΔE = 1×(−28.66) − 1×(−7.80) − 1×(−19.57) = −1.29 ± 0.15 eV

ZrF4 + LaF3 → LaZrF7
Formation energies (eV): ZrF4 −19.89; LaF3 −17.87; LaZrF7 −37.42.
ΔE = 1×(−37.42) − 1×(−19.89) − 1×(−17.87) = 0.34 ± 0.07 eV

2 Si3N4 + 3 LaN → La3Si6N11
Formation energies (eV): Si3N4 −8.752; LaN −2.821; La3Si6N11 −29.167.
ΔE = 1×(−29.167) − 2×(−8.752) − 3×(−2.821) ≈ −3.20 ± 0.7 eV

5 Li2O + Bi2O3 → 2 Li5BiO4
Formation energies (eV): Li2O −6.23; Bi2O3 −5.92; Li5BiO4 −18.12.
ΔE = 2×(−18.12) − 5×(−6.23) − 1×(−5.92) = 0.83 ± 0.3 eV

PtCl2 + 2 SCl2 → PtS2Cl6
Formation energies (eV): PtCl2 −1.373; SCl2 −0.642; PtS2Cl6 −3.249.
ΔE = 1×(−3.249) − 1×(−1.373) − 2×(−0.642) ≈ −0.59 ± 0.2 eV